## Crystal structure (computed, ±3 kJ/mol per atom)

Na2Ga4Zr4Si3S9O48
Space group P1 (No. 1), 210 atoms in the conventional cell
Cell: a = 8.512 Å, b = 14.685 Å, c = 22.690 Å, α = 90.42 °, β = 90.16 °, γ = 90.19 °
Na: neighbours 6 to 7 O at 2.26–2.97 Å
Zr: neighbours 6 O at 1.87–2.26 Å
Ga: neighbours 5 to 6 O at 1.77–2.23 Å
Si: neighbours 4 O at 1.58–1.66 Å
S: neighbours 4 O at 1.43–1.51 Å
O: neighbours 0 to 1 Si at 1.58–1.66 Å, 0 to 1 Ga at 1.77–2.23 Å, 0 to 2 Na at 2.26–2.97 Å, 0 to 1 Zr at 1.87–2.26 Å, 0 to 1 S at 1.43–1.51 Å
Volume 945.4 Å³ per formula unit, formation energy -15154 kJ/mol